Relaxed crystal structures (calculated, machine-learned potential, ±0.7 kcal/mol per atom)

### Cr3FeO6
Space group P1 (No. 1), 80 atoms in the conventional cell
Cell: a = 9.029 Å, b = 9.696 Å, c = 10.074 Å, α = 82.28 °, β = 89.87 °, γ = 87.21 °
Cr: neighbours 5 to 6 O at 1.67–2.56 Å, 0 to 1 Cr at 2.54–2.60 Å
Fe: neighbours 3 to 6 O at 1.81–2.41 Å
O: neighbours 1 to 4 Cr at 1.67–2.56 Å, 0 to 3 Fe at 1.81–2.41 Å
Volume 109.1 Å³ per formula unit, formation energy -431 kcal/mol

### SiO2
Space group Ia-3d (No. 230), 144 atoms in the conventional cell
Cell: a = 13.484 Å
Si ×48 at 0.6614 0.5886 0.1250; neighbours 4 O at 1.60 Å
O ×96 at 0.6432 0.4710 0.1172; neighbours 2 Si at 1.60 Å
Volume 51.1 Å³ per formula unit, formation energy -218 kcal/mol

### W8O21
Space group Pbam (No. 55), 116 atoms in the conventional cell
Cell: a = 17.713 Å, b = 21.400 Å, c = 3.775 Å
W ×4 at 0.4198 0.2712 0.5000; neighbours 6 O at 1.84–2.02 Å
W ×4 at 0.8993 0.7491 0.5000; neighbours 7 O at 1.89–2.04 Å
W ×4 at 0.1485 0.9366 0.5000; neighbours 6 O at 1.89–2.06 Å, 1 W at 2.69 Å
W ×4 at 0.7635 0.6455 0.5000; neighbours 6 O at 1.89–2.04 Å, 1 W at 2.69 Å
W ×4 at 0.3428 0.0172 0.5000; neighbours 6 O at 1.89–2.01 Å
W ×4 at 0.5618 0.4047 0.5000; neighbours 6 O at 1.80–2.09 Å
W ×4 at 0.9812 0.6118 0.5000; neighbours 6 O at 1.81–2.08 Å
W ×4 at 0.2459 0.6703 0.5000; neighbours 6 O at 1.81–2.07 Å
O ×4 at 0.9832 0.8145 0.5000; neighbours 3 W at 1.95–2.09 Å
O ×4 at 0.5766 0.0418 0.5000; neighbours 2 W at 1.81–1.90 Å
O ×4 at 0.2639 0.9497 0.5000; neighbours 3 W at 2.01–2.06 Å
O ×4 at 0.3497 0.2080 0.5000; neighbours 2 W at 1.84–1.88 Å
O ×4 at 0.5350 0.5694 0.5000; neighbours 2 W at 1.80–2.01 Å
O ×4 at 0.5195 0.1165 0.0000; neighbours 2 W at 1.89 Å
O ×4 at 0.1002 0.2503 0.0000; neighbours 2 W at 1.89 Å
O ×4 at 0.4355 0.6003 0.0000; neighbours 2 W at 1.89 Å
O ×4 at 0.3558 0.6629 0.5000; neighbours 3 W at 1.95–2.05 Å
O ×4 at 0.2759 0.0874 0.5000; neighbours 2 W at 1.81–1.91 Å
O ×4 at 0.7472 0.8274 0.0000; neighbours 2 W at 1.89 Å
O ×4 at 0.2639 0.8535 0.0000; neighbours 2 W at 1.89 Å
O ×4 at 0.7863 0.7391 0.5000; neighbours 3 W at 2.01–2.07 Å
O ×4 at 0.1480 0.9371 0.0000; neighbours 2 W at 1.89 Å
O ×4 at 0.8754 0.9717 0.5000; neighbours 2 W at 1.81–2.01 Å
O ×4 at 0.9241 0.4216 0.5000; neighbours 2 W at 1.82–1.95 Å
O ×4 at 0.4204 0.2733 0.0000; neighbours 2 W at 1.89 Å
O ×4 at 1.0000 0.7044 0.5000; neighbours 3 W at 2.01 Å
O ×4 at 0.8771 0.6569 0.5000; neighbours 3 W at 2.01–2.08 Å
O ×4 at 0.1593 0.5162 0.0000; neighbours 2 W at 1.89 Å
O ×4 at 0.6496 0.6585 0.5000; neighbours 3 W at 1.94–2.04 Å
Volume 357.8 Å³ per formula unit, formation energy -1443 kcal/mol

### Li4Mn3V3Sb2O16
Space group P1 (No. 1), 28 atoms in the conventional cell
Cell: a = 5.802 Å, b = 5.942 Å, c = 9.631 Å, α = 88.42 °, β = 89.90 °, γ = 60.82 °
Li ×1 at 0.6575 0.6817 0.9007; neighbours 4 O at 1.92–1.98 Å
Li ×1 at 0.0090 0.9938 0.9886; neighbours 4 O at 1.82–2.02 Å
Li ×1 at 0.0066 0.9854 0.4877; neighbours 4 O at 1.80–2.04 Å
Li ×1 at 0.3286 0.3366 0.4042; neighbours 4 O at 1.94–2.03 Å
Mn ×1 at 0.8333 0.3342 0.2092; neighbours 6 O at 2.05–2.19 Å
Mn ×1 at 0.6602 0.1728 0.7120; neighbours 6 O at 1.90–2.18 Å
Mn ×1 at 0.1681 0.1715 0.7115; neighbours 6 O at 1.90–2.23 Å
V ×1 at 0.8292 0.8240 0.2141; neighbours 6 O at 1.93–2.08 Å, 1 V at 2.77 Å
V ×1 at 0.3515 0.8240 0.2182; neighbours 6 O at 1.82–2.09 Å, 1 V at 2.77 Å
V ×1 at 0.1689 0.6583 0.7186; neighbours 6 O at 1.95–2.07 Å
Sb ×1 at 0.6681 0.6633 0.4892; neighbours 6 O at 1.95–2.06 Å
Sb ×1 at 0.3355 0.3365 0.9883; neighbours 6 O at 1.96–2.08 Å
O ×1 at 0.8349 0.8240 0.5928; neighbours 1 Sb at 1.95 Å, 1 Li at 1.95 Å, 1 V at 2.07 Å, 1 Mn at 2.17 Å
O ×1 at 0.5098 0.9651 0.3453; neighbours 2 V at 1.96–2.07 Å, 1 Li at 2.03 Å, 1 Sb at 2.06 Å
O ×1 at 0.6362 0.6961 0.1046; neighbours 2 V at 1.82–1.95 Å, 1 Li at 1.97 Å, 1 Mn at 2.11 Å
O ×1 at 0.0216 0.9730 0.3008; neighbours 1 Li at 1.80 Å, 2 V at 1.86–1.93 Å, 1 Mn at 2.05 Å
O ×1 at 0.9982 0.0041 0.8000; neighbours 1 Li at 1.82 Å, 2 Mn at 1.90 Å, 1 V at 1.98 Å
O ×1 at 0.3386 0.8181 0.5937; neighbours 1 Li at 1.96 Å, 1 Sb at 1.96 Å, 1 V at 2.04 Å, 1 Mn at 2.19 Å
O ×1 at 0.9597 0.5351 0.3491; neighbours 1 Li at 1.94 Å, 1 V at 1.96 Å, 1 Sb at 2.01 Å, 1 Mn at 2.17 Å
O ×1 at 0.5035 0.5332 0.3506; neighbours 1 Li at 1.94 Å, 1 V at 1.95 Å, 1 Sb at 2.02 Å, 1 Mn at 2.19 Å
O ×1 at 0.1752 0.6578 0.0994; neighbours 1 Sb at 2.01 Å, 1 Li at 2.02 Å, 2 V at 2.08 Å
O ×1 at 0.8407 0.3223 0.5913; neighbours 1 Sb at 2.00 Å, 2 Mn at 2.01 Å, 1 Li at 2.04 Å
O ×1 at 0.4798 0.4931 0.8524; neighbours 1 Li at 1.92 Å, 1 Sb at 1.99 Å, 1 V at 2.02 Å, 1 Mn at 2.18 Å
O ×1 at 0.0287 0.5042 0.8523; neighbours 1 Li at 1.94 Å, 1 V at 1.95 Å, 1 Sb at 2.02 Å, 1 Mn at 2.23 Å
O ×1 at 0.3333 0.3354 0.6131; neighbours 2 Mn at 1.90 Å, 1 V at 1.99 Å, 1 Li at 2.01 Å
O ×1 at 0.6736 0.1493 0.0885; neighbours 1 Sb at 1.96 Å, 1 Li at 1.96 Å, 1 V at 2.05 Å, 1 Mn at 2.12 Å
O ×1 at 0.4714 0.0507 0.8414; neighbours 2 Mn at 1.98–2.00 Å, 1 Li at 1.98 Å, 1 Sb at 2.08 Å
O ×1 at 0.1786 0.1565 0.0903; neighbours 1 Sb at 1.96 Å, 1 Li at 1.96 Å, 1 V at 2.09 Å, 1 Mn at 2.11 Å
Volume 289.7 Å³ per formula unit, formation energy -1429 kcal/mol


Relaxed crystal structures (±0.05 eV/atom)

MgMn4O8
Space group Imm2 (No. 44), 26 atoms in the conventional cell
Cell: a = 5.649 Å, b = 6.190 Å, c = 8.091 Å
Mg ×2 at 0.5000 0.0000 0.8349; neighbours 4 O at 1.90–2.01 Å
Mn ×2 at 0.0000 0.0000 0.1395; neighbours 6 O at 1.85–1.93 Å
Mn ×2 at 0.5000 0.0000 0.1543; neighbours 6 O at 1.88–1.93 Å
Mn ×4 at 0.7567 0.0000 0.5562; neighbours 5 O at 1.88–2.05 Å, 1 Mn at 2.75 Å
O ×4 at 0.7550 0.0000 0.3035; neighbours 3 Mn at 1.88–2.05 Å
O ×4 at 0.0000 0.8069 0.6135; neighbours 3 Mn at 1.88–1.93 Å
O ×4 at 0.5000 0.8114 0.6323; neighbours 3 Mn at 1.93–1.96 Å, 1 Mg at 2.01 Å
O ×4 at 0.2525 0.0000 0.9937; neighbours 2 Mn at 1.85–1.91 Å, 1 Mg at 1.90 Å
Volume 141.5 Å³ per formula unit, formation energy -1.933 eV/atom

NiTeO4
Space group Imma (No. 74), 24 atoms in the conventional cell
Cell: a = 5.982 Å, b = 6.025 Å, c = 8.543 Å
Ni ×4 at 0.2500 0.7500 0.7500; neighbours 6 O at 2.05–2.12 Å
Te ×4 at 0.5000 0.5000 0.5000; neighbours 6 O at 1.87–2.00 Å
O ×8 at 0.2809 0.7500 0.5022; neighbours 2 Te at 2.00 Å, 1 Ni at 2.12 Å
O ×8 at 0.0000 0.0217 0.2179; neighbours 1 Te at 1.87 Å, 2 Ni at 2.05 Å
Volume 77.0 Å³ per formula unit, formation energy -1.024 eV/atom

Rb2MoO2F4
Space group Cmc2_1 (No. 36), 36 atoms in the conventional cell
Cell: a = 5.906 Å, b = 13.999 Å, c = 7.061 Å
Rb ×4 at 0.5000 0.7242 0.5038; neighbours 8 F at 2.86–3.33 Å, 4 O at 2.96–3.08 Å
Rb ×4 at 0.5000 0.9525 1.0000; neighbours 7 F at 2.79–3.19 Å, 4 O at 3.02–3.09 Å
Mo ×4 at 0.5000 0.6164 0.0157; neighbours 2 O at 1.71 Å, 4 F at 1.90–2.04 Å
O ×8 at 0.2250 0.8801 0.6687; neighbours 1 Mo at 1.71 Å, 4 Rb at 2.96–3.09 Å
F ×4 at 0.5000 0.7539 0.9714; neighbours 1 Mo at 1.95 Å, 4 Rb at 2.79–3.33 Å
F ×8 at 0.2746 0.6196 0.7960; neighbours 1 Mo at 2.04 Å, 4 Rb at 2.83–3.19 Å
F ×4 at 0.5000 0.5180 0.4736; neighbours 1 Mo at 1.90 Å, 3 Rb at 2.89–2.99 Å
Volume 146.0 Å³ per formula unit, formation energy -2.711 eV/atom

CaCu9Sn4
Space group I4/mcm (No. 140), 56 atoms in the conventional cell
Cell: a = 8.561 Å, c = 12.376 Å
Ca ×4 at 0.5000 0.5000 0.2500; neighbours 8 Sn at 3.48 Å, 16 Cu at 3.58–3.60 Å
Cu ×16 at 0.2023 0.0563 0.0000; neighbours 6 Cu at 2.54–2.92 Å, 4 Sn at 2.71–2.76 Å, 2 Ca at 3.58 Å
Cu ×16 at 0.6085 0.8915 0.1749; neighbours 6 Cu at 2.53–2.74 Å, 4 Sn at 2.57–2.67 Å, 2 Ca at 3.60 Å
Cu ×4 at 0.5000 0.0000 0.0000; neighbours 8 Cu at 2.53–2.59 Å, 4 Sn at 2.73 Å
Sn ×16 at 0.1854 0.6854 0.3744; neighbours 9 Cu at 2.57–2.76 Å, 2 Sn at 3.11–3.45 Å, 2 Ca at 3.48 Å
Volume 226.8 Å³ per formula unit, formation energy -0.183 eV/atom